## Crystal structures (computed, ±6 kJ/mol per atom)

### TmCo4Al
Space group P-6m2 (No. 187), 6 atoms in the conventional cell
Cell: a = 4.998 Å, c = 3.902 Å
Tm ×1 at 0.0000 0.0000 0.0000; neighbours 3 Al at 2.89 Å, 15 Co at 2.89–3.17 Å, 2 Tm at 3.90 Å
Al ×1 at 0.3333 0.6667 0.0000; neighbours 9 Co at 2.44–2.89 Å, 3 Tm at 2.89 Å
Co ×1 at 0.6667 0.3333 0.0000; neighbours 6 Co at 2.41 Å, 3 Al at 2.89 Å, 3 Tm at 2.89 Å
Co ×3 at 0.5023 0.0046 0.5000; neighbours 6 Co at 2.41–2.53 Å, 2 Al at 2.44 Å, 4 Tm at 3.17 Å
Volume 84.4 Å³ per formula unit, formation energy -140 kJ/mol

### RbTbP2O7
Space group P2_1/c (No. 14), 44 atoms in the conventional cell
Cell: a = 7.643 Å, b = 11.039 Å, c = 8.666 Å, β = 105.42 °
Rb ×4 at 0.1893 0.1782 0.5637; neighbours 10 O at 2.89–3.52 Å
Tb ×4 at 0.2306 0.5933 0.7480; neighbours 6 O at 2.22–2.29 Å
P ×4 at 0.4415 0.8567 0.6852; neighbours 4 O at 1.51–1.61 Å
P ×4 at 0.1297 0.8961 0.8096; neighbours 4 O at 1.50–1.61 Å
O ×4 at 0.6293 0.9122 0.7339; neighbours 1 P at 1.51 Å, 1 Tb at 2.25 Å, 2 Rb at 3.22–3.39 Å
O ×4 at 0.0728 0.7708 0.7418; neighbours 1 P at 1.52 Å, 1 Tb at 2.29 Å, 2 Rb at 2.92–3.11 Å
O ×4 at 0.4511 0.7224 0.7219; neighbours 1 P at 1.51 Å, 1 Tb at 2.26 Å, 1 Rb at 2.92 Å
O ×4 at 0.3370 0.8884 0.5164; neighbours 1 P at 1.51 Å, 1 Tb at 2.26 Å, 1 Rb at 3.45 Å
O ×4 at 0.1322 0.5940 0.4830; neighbours 1 P at 1.50 Å, 1 Tb at 2.22 Å, 1 Rb at 3.46 Å
O ×4 at 0.3345 0.9199 0.8014; neighbours 2 P at 1.61 Å, 1 Rb at 3.52 Å
O ×4 at 0.9853 0.4943 0.7917; neighbours 1 P at 1.52 Å, 1 Tb at 2.29 Å, 2 Rb at 2.89–3.11 Å
Volume 176.2 Å³ per formula unit, formation energy -3187 kJ/mol

### Ti2Mo15Se20
Space group P-1 (No. 2), 74 atoms in the conventional cell
Cell: a = 8.770 Å, b = 11.962 Å, c = 14.964 Å, α = 100.22 °, β = 103.24 °, γ = 93.82 °
Ti ×2 at 0.0721 0.3856 0.6884; neighbours 6 Se at 2.46–2.86 Å, 1 Mo at 2.85 Å
Ti ×2 at 0.3309 0.2133 0.1081; neighbours 6 Se at 2.46–2.89 Å, 1 Mo at 2.83 Å
Mo ×2 at 0.5762 0.5034 0.6163; neighbours 5 Se at 2.50–2.66 Å, 4 Mo at 2.62–2.75 Å
Mo ×2 at 0.6814 0.2956 0.6069; neighbours 5 Se at 2.53–2.69 Å, 4 Mo at 2.69–2.74 Å
Mo ×2 at 0.3973 0.3353 0.6437; neighbours 5 Se at 2.54–2.63 Å, 4 Mo at 2.61–2.73 Å
Mo ×2 at 0.2097 0.0569 0.5491; neighbours 5 Se at 2.57–2.65 Å, 4 Mo at 2.65–2.74 Å
Mo ×2 at 0.9357 0.1108 0.5954; neighbours 5 Se at 2.53–2.72 Å, 4 Mo at 2.68–2.81 Å
Mo ×2 at 0.9769 0.1026 0.4137; neighbours 5 Se at 2.50–2.64 Å, 4 Mo at 2.65–2.81 Å
Mo ×2 at 0.3795 0.7052 0.2214; neighbours 5 Se at 2.56–2.65 Å, 4 Mo at 2.61–2.74 Å
Mo ×2 at 0.4703 0.4956 0.2083; neighbours 5 Se at 2.54–2.78 Å, 4 Mo at 2.67–2.75 Å
Mo ×2 at 0.1887 0.5362 0.2448; neighbours 5 Se at 2.53–2.66 Å, 4 Mo at 2.66–2.71 Å, 1 Ti at 2.85 Å
Mo ×2 at 0.0055 0.2637 0.1543; neighbours 5 Se at 2.53–2.62 Å, 4 Mo at 2.63–2.72 Å
Mo ×2 at 0.7217 0.3035 0.1906; neighbours 5 Se at 2.54–2.76 Å, 4 Mo at 2.68–2.75 Å
Mo ×2 at 0.7787 0.3038 0.0173; neighbours 5 Se at 2.55–2.65 Å, 4 Mo at 2.64–2.75 Å
Mo ×2 at 0.8235 0.0951 0.1802; neighbours 5 Se at 2.52–2.67 Å, 4 Mo at 2.63–2.72 Å
Mo ×2 at 0.8722 0.0971 0.0074; neighbours 5 Se at 2.55–2.76 Å, 4 Mo at 2.65–2.72 Å
Mo ×2 at 0.5911 0.1359 0.0423; neighbours 5 Se at 2.54–2.68 Å, 4 Mo at 2.64–2.69 Å, 1 Ti at 2.83 Å
Se ×2 at 0.0466 0.7353 0.6864; neighbours 4 Mo at 2.53–2.64 Å
Se ×2 at 0.8547 0.4699 0.5881; neighbours 1 Ti at 2.53 Å, 3 Mo at 2.59–2.63 Å
Se ×2 at 0.3053 0.5415 0.6550; neighbours 4 Mo at 2.62–2.76 Å, 1 Ti at 2.86 Å
Se ×2 at 0.4482 0.3322 0.4828; neighbours 4 Mo at 2.54–2.66 Å
Se ×2 at 0.5034 0.1367 0.6344; neighbours 4 Mo at 2.53–2.63 Å
Se ×2 at 0.1102 0.2608 0.5478; neighbours 1 Ti at 2.46 Å, 4 Mo at 2.50–2.65 Å
Se ×2 at 0.2383 0.0542 0.3816; neighbours 3 Mo at 2.53–2.57 Å
Se ×2 at 0.2790 0.8509 0.5423; neighbours 4 Mo at 2.55–2.69 Å
Se ×2 at 0.8330 0.9351 0.2846; neighbours 4 Mo at 2.54–2.67 Å
Se ×2 at 0.6553 0.6626 0.1933; neighbours 3 Mo at 2.56–2.61 Å, 1 Ti at 2.79 Å
Se ×2 at 0.1051 0.7467 0.2508; neighbours 1 Ti at 2.56 Å, 4 Mo at 2.61–2.72 Å
Se ×2 at 0.2403 0.5358 0.0849; neighbours 4 Mo at 2.53–2.65 Å
Se ×2 at 0.2944 0.3381 0.2490; neighbours 1 Ti at 2.46 Å, 4 Mo at 2.50–2.61 Å
Se ×2 at 0.9001 0.4638 0.1578; neighbours 4 Mo at 2.55–2.62 Å, 1 Ti at 2.61 Å
Se ×2 at 0.0572 0.2632 0.9911; neighbours 3 Mo at 2.56–2.62 Å, 1 Ti at 2.80 Å
Se ×2 at 0.0953 0.0589 0.1445; neighbours 4 Mo at 2.61–2.76 Å, 1 Ti at 2.89 Å
Se ×2 at 0.5073 0.3479 0.0504; neighbours 1 Ti at 2.55 Å, 4 Mo at 2.61–2.78 Å
Se ×2 at 0.5470 0.1308 0.2100; neighbours 1 Ti at 2.52 Å, 3 Mo at 2.59–2.63 Å
Se ×2 at 0.6425 0.1354 0.8820; neighbours 4 Mo at 2.54–2.65 Å
Se ×2 at 0.6983 0.9361 0.0424; neighbours 4 Mo at 2.52–2.63 Å, 1 Ti at 2.57 Å
Volume 747.2 Å³ per formula unit, formation energy -2441 kJ/mol

### NiC2N2S2
Space group C2/m (No. 12), 14 atoms in the conventional cell
Cell: a = 10.483 Å, b = 3.613 Å, c = 6.102 Å, β = 107.00 °
Ni ×2 at 0.0000 0.0000 0.5000; neighbours 2 N at 1.98 Å, 4 S at 2.50 Å
C ×4 at 0.7645 0.0000 0.7138; neighbours 1 N at 1.16 Å, 1 S at 1.66 Å
S ×4 at 0.8819 0.5000 0.2339; neighbours 1 C at 1.66 Å, 2 Ni at 2.50 Å
N ×4 at 0.8657 0.0000 0.6712; neighbours 1 C at 1.16 Å, 1 Ni at 1.98 Å
Volume 110.5 Å³ per formula unit, formation energy 90 kJ/mol

### ThCd5
Space group P6_3/mmc (No. 194), 36 atoms in the conventional cell
Cell: a = 9.785 Å, c = 9.954 Å
Th ×6 at 0.8068 0.6136 0.7500; neighbours 16 Cd at 3.26–4.11 Å, 2 Th at 4.11 Å
Cd ×2 at 0.0000 0.0000 0.0000; neighbours 6 Cd at 2.84 Å, 6 Th at 4.11 Å
Cd ×4 at 0.6667 0.3333 0.9738; neighbours 9 Cd at 2.84–3.23 Å, 3 Th at 3.26 Å
Cd ×6 at 0.5000 0.0000 0.0000; neighbours 8 Cd at 2.74–3.05 Å, 4 Th at 3.62 Å
Cd ×6 at 0.4328 0.8657 0.7500; neighbours 10 Cd at 2.74–3.23 Å, 2 Th at 3.45 Å
Cd ×12 at 0.1578 0.3157 0.9056; neighbours 9 Cd at 2.84–3.27 Å, 3 Th at 3.39–3.48 Å
Volume 137.6 Å³ per formula unit, formation energy -79 kJ/mol

### VFeRu2
Space group Fm-3m (No. 225), 16 atoms in the conventional cell
Cell: a = 5.956 Å
V ×4 at 0.5000 0.0000 0.5000; neighbours 8 Ru at 2.58 Å, 6 Fe at 2.98 Å
Fe ×4 at 0.5000 0.0000 0.0000; neighbours 8 Ru at 2.58 Å, 6 V at 2.98 Å
Ru ×8 at 0.2500 0.2500 0.2500; neighbours 4 Fe at 2.58 Å, 4 V at 2.58 Å, 6 Ru at 2.98 Å
Volume 52.8 Å³ per formula unit, formation energy -52 kJ/mol

### ScAgGe
Space group P-62m (No. 189), 9 atoms in the conventional cell
Cell: a = 6.834 Å, c = 4.007 Å
Sc ×3 at 0.4176 0.4176 0.5000; neighbours 5 Ge at 2.85 Å, 6 Ag at 3.01–3.20 Å, 6 Sc at 3.55–4.01 Å
Ag ×3 at 0.7470 0.7470 0.0000; neighbours 4 Ge at 2.60–2.65 Å, 2 Ag at 3.00 Å, 6 Sc at 3.01–3.20 Å
Ge ×2 at 0.6667 0.3333 0.0000; neighbours 3 Ag at 2.60 Å, 6 Sc at 2.87 Å
Ge ×1 at 0.0000 0.0000 0.5000; neighbours 6 Ag at 2.65 Å, 3 Sc at 2.85 Å
Volume 54.0 Å³ per formula unit, formation energy -172 kJ/mol

### BaMgFe4O8
Space group P-31m (No. 162), 14 atoms in the conventional cell
Cell: a = 5.305 Å, c = 7.174 Å
Ba ×1 at 0.0000 0.0000 0.0000; neighbours 12 O at 2.86–3.06 Å
Mg ×1 at 0.0000 0.0000 0.5000; neighbours 6 O at 2.11 Å
Fe ×4 at 0.3333 0.6667 0.7425; neighbours 4 O at 1.85–1.87 Å
O ×6 at 0.3166 0.3166 0.6772; neighbours 2 Fe at 1.87 Å, 1 Mg at 2.11 Å, 1 Ba at 2.86 Å
O ×2 at 0.3333 0.6667 0.0000; neighbours 2 Fe at 1.85 Å, 3 Ba at 3.06 Å
Volume 174.9 Å³ per formula unit, formation energy -2861 kJ/mol